Relaxed crystal structure (computed, from a machine-learned potential, ±0.05 eV per atom)

HoFe6Al6
Space group Immm (No. 71), 26 atoms in the conventional cell
Cell: a = 4.984 Å, b = 8.523 Å, c = 8.625 Å
Ho ×2 at 0.0000 0.0000 0.5000; neighbours 8 Al at 2.87–2.99 Å, 12 Fe at 3.22–3.28 Å
Al ×4 at 0.0000 0.0000 0.8460; neighbours 6 Fe at 2.59–2.60 Å, 3 Al at 2.66–2.83 Å, 1 Ho at 2.98 Å
Al ×4 at 0.5000 0.1632 0.0000; neighbours 6 Fe at 2.60–2.63 Å, 3 Al at 2.78–3.00 Å, 1 Ho at 2.87 Å
Al ×4 at 0.5000 0.0000 0.3083; neighbours 6 Fe at 2.52–2.63 Å, 4 Al at 2.83–3.00 Å, 2 Ho at 2.99 Å
Fe ×8 at 0.7500 0.2500 0.7500; neighbours 4 Fe at 2.49 Å, 6 Al at 2.52–2.60 Å, 2 Ho at 3.28 Å
Fe ×4 at 0.0000 0.7398 0.0000; neighbours 4 Fe at 2.49 Å, 6 Al at 2.59–2.63 Å, 2 Ho at 3.22 Å
Volume 183.2 Å³ per formula unit, formation energy -4.44 eV per formula unit